# CaH2C2O5 polymorphs (calculated, ±1.5 kcal/mol)

1) P2_1/c, 107.6 Å³ per formula unit, energy above the lowest 0.0 kcal/mol; a = 6.264 Å, b = 14.503 Å, c = 10.054 Å, β = 109.6 °
   Ca: 8 O at 2.39–2.53 Å
   H: 1 O at 0.97 Å
   C: 2 O at 1.25 Å, 1 C at 1.54–1.56 Å
   O: 0 to 1 C at 1.25 Å, 1 to 2 Ca at 2.39–2.53 Å, 0 to 2 H at 0.97 Å
2) P1, 107.5 Å³ per formula unit, energy above the lowest 0.4 kcal/mol; a = 6.178 Å, b = 6.240 Å, c = 6.269 Å, α = 76.3 °, β = 71.9 °, γ = 71.4 °
   Ca: 8 O at 2.37–2.52 Å
   H: 1 O at 0.97–0.99 Å
   C: 2 O at 1.25 Å, 1 C at 1.54–1.56 Å
   O: 0 to 2 H at 0.97–0.99 Å, 1 to 2 Ca at 2.37–2.52 Å, 0 to 1 C at 1.25 Å

# CaH2CO4 polymorphs (±5 kJ/mol)

a) P3_1, 79.2 Å³ per formula unit, relative energy 1.5 kJ/mol
   Ca: 8 O at 2.38–2.49 Å
   H: 1 O at 0.98 Å
   C: 3 O at 1.27–1.29 Å
   O: 0 to 1 C at 1.27–1.29 Å, 2 Ca at 2.38–2.49 Å, 0 to 2 H at 0.98 Å

b) P3_1, 79.1 Å³ per formula unit, relative energy 0.0 kJ/mol
   Ca: 8 O at 2.39–2.50 Å
   H: 1 O at 0.98 Å
   C: 3 O at 1.27–1.30 Å
   O: 0 to 1 C at 1.27–1.30 Å, 2 Ca at 2.39–2.50 Å, 0 to 2 H at 0.98 Å